Crystal structure (computed, from a machine-learned potential, ±5 kJ/mol per atom)

### MgSc2Tc
Space group Fm-3m (No. 225), 16 atoms in the conventional cell
Cell: a = 6.722 Å
Mg ×4 at 0.5000 0.0000 0.5000; neighbours 8 Sc at 2.91 Å, 6 Tc at 3.36 Å
Sc ×8 at 0.2500 0.7500 0.2500; neighbours 4 Tc at 2.91 Å, 4 Mg at 2.91 Å, 6 Sc at 3.36 Å
Tc ×4 at 0.0000 0.0000 0.5000; neighbours 8 Sc at 2.91 Å, 6 Mg at 3.36 Å
Volume 75.9 Å³ per formula unit, formation energy -28 kJ/mol
Same arrangement of atoms: MgHoAg2, HfIr2Zn, Ti2VOs